Crystal structures (calculated, ±5 kJ/mol per atom)

Mg6TiCr
Space group Amm2 (No. 38), 16 atoms in the conventional cell
Cell: a = 4.902 Å, b = 6.124 Å, c = 10.922 Å
Mg ×4 at 0.5000 0.7431 0.0796; neighbours 8 Mg at 2.98–3.19 Å, 2 Ti at 3.00–3.26 Å, 2 Cr at 3.08 Å
Mg ×2 at 0.5000 0.0000 0.3334; neighbours 10 Mg at 3.03–3.19 Å, 2 Ti at 3.07 Å
Mg ×4 at 0.0000 0.2582 0.4188; neighbours 8 Mg at 2.96–3.16 Å, 2 Cr at 2.98–3.28 Å, 2 Ti at 3.07 Å
Mg ×2 at 0.0000 0.0000 0.1709; neighbours 10 Mg at 3.03–3.13 Å, 2 Cr at 3.06 Å
Ti ×2 at 0.5000 0.5000 0.3180; neighbours 2 Cr at 2.87 Å, 10 Mg at 3.00–3.26 Å
Cr ×2 at 0.0000 0.5000 0.1814; neighbours 2 Ti at 2.87 Å, 10 Mg at 2.98–3.28 Å
Volume 164.0 Å³ per formula unit, formation energy 156 kJ/mol

Mg6VCr
Space group Amm2 (No. 38), 16 atoms in the conventional cell
Cell: a = 4.874 Å, b = 6.057 Å, c = 10.856 Å
Mg ×4 at 0.0000 0.2573 0.0807; neighbours 8 Mg at 2.94–3.14 Å, 2 V at 2.94–3.27 Å, 2 Cr at 3.06 Å
Mg ×2 at 0.0000 0.0000 0.3319; neighbours 10 Mg at 3.00–3.14 Å, 2 V at 3.03 Å
Mg ×4 at 0.5000 0.7410 0.4183; neighbours 8 Mg at 2.92–3.14 Å, 2 Cr at 2.93–3.28 Å, 2 V at 3.05 Å
Mg ×2 at 0.5000 0.0000 0.1703; neighbours 10 Mg at 3.00–3.12 Å, 2 Cr at 3.03 Å
V ×2 at 0.0000 0.5000 0.3158; neighbours 2 Cr at 2.83 Å, 10 Mg at 2.94–3.27 Å
Cr ×2 at 0.5000 0.5000 0.1840; neighbours 2 V at 2.83 Å, 10 Mg at 2.93–3.28 Å
Volume 160.2 Å³ per formula unit, formation energy 199 kJ/mol

Mg6VCr
Space group Amm2 (No. 38), 16 atoms in the conventional cell
Cell: a = 4.936 Å, b = 6.044 Å, c = 10.805 Å
Mg ×4 at 0.5000 0.7496 0.0798; neighbours 8 Mg at 3.02–3.08 Å, 2 Cr at 3.08–3.11 Å, 2 V at 3.09–3.10 Å
Mg ×4 at 0.0000 0.2520 0.4144; neighbours 8 Mg at 2.99–3.20 Å, 2 V at 3.03 Å, 2 Cr at 3.04 Å
Mg ×2 at 0.0000 0.5000 0.1749; neighbours 2 V at 2.98 Å, 10 Mg at 2.99–3.20 Å
Mg ×2 at 0.0000 0.0000 0.1762; neighbours 2 Cr at 2.99 Å, 10 Mg at 2.99–3.20 Å
V ×2 at 0.5000 0.5000 0.3289; neighbours 10 Mg at 2.98–3.10 Å, 2 Cr at 3.02 Å
Cr ×2 at 0.5000 0.0000 0.3317; neighbours 10 Mg at 2.99–3.11 Å, 2 V at 3.02 Å
Volume 161.2 Å³ per formula unit, formation energy 213 kJ/mol